# Crystal structures (computed, ±0.7 kcal/mol per atom)

KNdW2O8
Space group C2/m (No. 12), 48 atoms in the conventional cell
Cell: a = 10.134 Å, b = 10.722 Å, c = 7.462 Å, β = 126.05 °
K ×4 at 0.1880 0.5000 0.0256; neighbours 9 O at 2.54–3.55 Å
Nd ×4 at 0.0000 0.3055 0.5000; neighbours 8 O at 2.41–2.50 Å
W ×4 at 0.0000 0.8355 0.0000; neighbours 6 O at 1.77–2.18 Å
W ×4 at 0.7011 0.5000 0.4450; neighbours 6 O at 1.78–2.15 Å
O ×8 at 0.9537 0.2647 0.1447; neighbours 1 W at 1.77 Å, 1 Nd at 2.45 Å, 1 K at 2.81 Å
O ×4 at 0.9257 0.5000 0.6068; neighbours 1 W at 1.84 Å, 2 Nd at 2.50 Å, 2 K at 2.66–3.55 Å
O ×8 at 0.7205 0.6259 0.2378; neighbours 2 W at 1.91–2.15 Å, 1 Nd at 2.42 Å, 1 K at 2.95 Å
O ×4 at 0.4836 0.5000 0.1577; neighbours 3 W at 1.97–2.18 Å, 1 K at 2.54 Å
O ×8 at 0.3310 0.6279 0.4337; neighbours 1 W at 1.78 Å, 1 Nd at 2.41 Å, 1 K at 2.84 Å
Volume 163.9 Å³ per formula unit, formation energy -752 kcal/mol

---

Li7Ti7Nb5O30
Space group P1 (No. 1), 49 atoms in the conventional cell
Cell: a = 5.072 Å, b = 5.078 Å, c = 23.350 Å, α = 89.96 °, β = 89.76 °, γ = 60.18 °
Li ×1 at 0.6674 0.6692 0.2735; neighbours 6 O at 1.97–2.43 Å
Li ×1 at 0.3366 0.3289 0.0786; neighbours 6 O at 2.06–2.25 Å
Li ×1 at 0.3261 0.3401 0.3240; neighbours 6 O at 1.94–2.29 Å
Li ×1 at 0.3351 0.3314 0.6288; neighbours 6 O at 2.04–2.37 Å
Li ×1 at 0.3350 0.3299 0.9232; neighbours 6 O at 1.99–2.37 Å
Li ×1 at 0.6533 0.6723 0.5400; neighbours 4 O at 1.90–2.43 Å
Li ×1 at 0.0063 0.9989 0.2054; neighbours 6 O at 1.96–2.05 Å
Ti ×1 at 0.6668 0.6706 0.8846; neighbours 6 O at 1.80–2.15 Å
Ti ×1 at 0.6671 0.6630 0.0112; neighbours 6 O at 1.85–2.10 Å
Ti ×1 at 0.6653 0.6637 0.6927; neighbours 6 O at 1.83–2.14 Å
Ti ×1 at 0.9843 0.0126 0.5906; neighbours 6 O at 1.78–2.21 Å
Ti ×1 at 0.0029 0.9989 0.7151; neighbours 6 O at 1.86–2.07 Å
Ti ×1 at 0.9985 0.9973 0.9802; neighbours 6 O at 1.84–2.13 Å
Ti ×1 at 0.0066 0.0012 0.1049; neighbours 6 O at 1.80–2.12 Å
Nb ×1 at 0.6418 0.6980 0.4088; neighbours 6 O at 1.85–2.12 Å
Nb ×1 at 0.3311 0.3447 0.2023; neighbours 6 O at 1.93–2.06 Å
Nb ×1 at 0.3058 0.3412 0.5008; neighbours 6 O at 1.84–2.12 Å
Nb ×1 at 0.3278 0.3366 0.8000; neighbours 6 O at 1.88–2.11 Å
Nb ×1 at 0.9833 0.0088 0.3137; neighbours 6 O at 1.85–2.17 Å
O ×1 at 0.2595 0.0716 0.1480; neighbours 1 Ti at 1.80 Å, 2 Li at 2.01–2.23 Å, 1 Nb at 2.04 Å
O ×1 at 0.3448 0.9643 0.3519; neighbours 2 Nb at 1.95 Å, 2 Li at 1.97–2.41 Å
O ×1 at 0.3426 0.9975 0.7468; neighbours 2 Ti at 1.87–2.09 Å, 1 Nb at 2.09 Å
O ×1 at 0.6255 0.0003 0.4557; neighbours 2 Nb at 1.85–1.98 Å
O ×1 at 0.3104 0.7149 0.0438; neighbours 3 Ti at 1.85–2.13 Å, 1 Li at 2.06 Å
O ×1 at 0.7205 0.9656 0.0434; neighbours 3 Ti at 1.85–2.12 Å, 1 Li at 2.07 Å
O ×1 at 0.3949 0.6202 0.4569; neighbours 2 Nb at 1.86–1.97 Å, 1 Li at 2.43 Å
O ×1 at 0.6657 0.3353 0.7468; neighbours 2 Ti at 1.86–2.09 Å, 1 Nb at 2.11 Å
O ×1 at 0.9634 0.6959 0.3525; neighbours 2 Nb at 1.87–2.09 Å, 2 Li at 1.94–2.43 Å
O ×1 at 0.6684 0.2525 0.1491; neighbours 1 Ti at 1.86 Å, 1 Nb at 1.97 Å, 2 Li at 2.04–2.25 Å
O ×1 at 0.0078 0.6559 0.7469; neighbours 2 Ti at 1.88–2.14 Å, 1 Nb at 2.05 Å
O ×1 at 0.6933 0.3469 0.3526; neighbours 2 Nb at 1.85–2.12 Å, 2 Li at 2.00–2.43 Å
O ×1 at 0.6551 0.3010 0.5561; neighbours 1 Ti at 1.78 Å, 2 Li at 1.92–2.29 Å, 1 Nb at 2.12 Å
O ×1 at 0.0774 0.6605 0.1493; neighbours 1 Ti at 1.89 Å, 1 Nb at 1.93 Å, 2 Li at 2.05–2.25 Å
O ×1 at 0.6989 0.3518 0.9484; neighbours 3 Ti at 1.84–2.15 Å, 1 Li at 1.99 Å
O ×1 at 0.9724 0.3055 0.0436; neighbours 3 Ti at 1.87–2.11 Å, 1 Li at 2.08 Å
O ×1 at 0.6151 0.0022 0.8468; neighbours 1 Ti at 1.80 Å, 1 Nb at 1.94 Å, 1 Li at 2.37 Å
O ×1 at 1.0000 0.3872 0.4528; neighbours 2 Nb at 1.84–2.00 Å
O ×1 at 0.9606 0.3111 0.6550; neighbours 3 Ti at 1.88–2.09 Å, 1 Li at 2.04 Å
O ×1 at 0.6745 0.0477 0.2555; neighbours 3 Li at 1.96–2.29 Å, 2 Nb at 2.01–2.06 Å
O ×1 at 0.0114 0.3737 0.8476; neighbours 1 Ti at 1.86 Å, 1 Nb at 1.88 Å, 1 Li at 2.35 Å
O ×1 at 0.7337 0.9515 0.6551; neighbours 3 Ti at 1.88–2.09 Å, 1 Li at 2.08 Å
O ×1 at 0.0574 0.2829 0.2545; neighbours 3 Li at 1.96–2.23 Å, 2 Nb at 1.98–2.12 Å
O ×1 at 0.2949 0.0474 0.5548; neighbours 1 Ti at 1.87 Å, 2 Li at 1.90–2.32 Å, 1 Nb at 1.97 Å
O ×1 at 0.9465 0.6923 0.9478; neighbours 3 Ti at 1.86–2.10 Å, 1 Li at 2.00 Å
O ×1 at 0.3604 0.9397 0.9481; neighbours 3 Ti at 1.86–2.10 Å, 1 Li at 2.01 Å
O ×1 at 0.0374 0.6612 0.5545; neighbours 1 Ti at 1.87 Å, 2 Li at 1.95–2.37 Å, 1 Nb at 1.96 Å
O ×1 at 0.2929 0.6616 0.2544; neighbours 2 Nb at 1.95–2.17 Å, 3 Li at 1.97–2.25 Å
O ×1 at 0.3230 0.7237 0.6551; neighbours 3 Ti at 1.83–2.21 Å, 1 Li at 2.06 Å
O ×1 at 0.3834 0.6045 0.8477; neighbours 1 Ti at 1.85 Å, 1 Nb at 1.89 Å, 1 Li at 2.33 Å
Volume 521.7 Å³ per formula unit, formation energy -3305 kcal/mol